Crystal structures (calculated, from a machine-learned potential, ±0.03 eV per atom)

Zn2V3O8
Space group P1 (No. 1), 13 atoms in the conventional cell
Cell: a = 5.831 Å, b = 5.838 Å, c = 5.845 Å, α = 119.93 °, β = 90.24 °, γ = 119.70 °
V ×1 at 0.8521 0.2459 0.6271; neighbours 6 O at 1.77–2.14 Å
V ×1 at 0.3724 0.7242 0.6273; neighbours 6 O at 1.74–2.08 Å
V ×1 at 0.3605 0.7389 0.1292; neighbours 6 O at 1.77–2.08 Å
Zn ×1 at 0.9964 0.0084 0.9916; neighbours 4 O at 1.93–1.98 Å
Zn ×1 at 0.7548 0.4926 0.2364; neighbours 4 O at 1.93–1.97 Å
O ×1 at 0.6180 0.7656 0.3888; neighbours 1 Zn at 1.95 Å, 3 V at 1.99–2.02 Å
O ×1 at 0.1317 0.7327 0.8704; neighbours 1 Zn at 1.96 Å, 3 V at 1.99–2.03 Å
O ×1 at 0.6142 0.1947 0.8343; neighbours 2 V at 1.86–1.96 Å, 1 Zn at 1.93 Å
O ×1 at 0.1437 0.3059 0.4047; neighbours 2 V at 1.74–2.14 Å, 1 Zn at 1.98 Å
O ×1 at 0.5938 0.7657 0.9010; neighbours 2 V at 1.89–1.91 Å, 1 Zn at 1.93 Å
O ×1 at 0.1161 0.2849 0.8636; neighbours 2 V at 1.90 Å, 1 Zn at 1.94 Å
O ×1 at 0.6548 0.2372 0.3888; neighbours 2 V at 1.77–2.08 Å, 1 Zn at 1.96 Å
O ×1 at 0.1666 0.7532 0.3617; neighbours 2 V at 1.77–2.08 Å, 1 Zn at 1.97 Å
Volume 141.2 Å³ per formula unit, formation energy -28.96 eV per formula unit

ZnV2O4
Space group Cm (No. 8), 112 atoms in the conventional cell
Cell: a = 10.339 Å, b = 5.933 Å, c = 19.716 Å, β = 100.02 °
V ×4 at 0.3765 0.7531 0.8750; neighbours 6 O at 1.98–2.07 Å
V ×2 at 0.2512 0.5000 0.7488; neighbours 6 O at 1.97–2.08 Å
V ×2 at 0.1532 0.5000 0.4675; neighbours 4 O at 1.90–1.92 Å
V ×4 at 0.1268 0.2523 0.6259; neighbours 6 O at 1.97–2.05 Å
V ×2 at 0.0969 0.0000 0.7812; neighbours 4 O at 1.89–1.92 Å
V ×2 at 0.4028 0.5000 0.2185; neighbours 4 O at 1.89–1.91 Å
V ×4 at 0.3751 0.2495 0.3754; neighbours 6 O at 1.99–2.04 Å
V ×2 at 0.3485 0.0000 0.5337; neighbours 4 O at 1.89–1.93 Å
V ×4 at 0.1242 0.2495 0.1243; neighbours 6 O at 1.98–2.06 Å
V ×2 at 0.0973 0.5000 0.2821; neighbours 4 O at 1.89–1.94 Å
V ×2 at 0.4988 0.0000 0.9981; neighbours 6 O at 1.97–2.08 Å
V ×2 at 0.3453 0.5000 0.0299; neighbours 4 O at 1.90–1.93 Å
Zn ×2 at 0.1536 0.0000 0.9691; neighbours 4 O at 1.96–1.97 Å
Zn ×2 at 0.1237 0.5000 0.8748; neighbours 6 O at 2.07–2.11 Å
Zn ×2 at 0.4040 0.0000 0.7185; neighbours 4 O at 1.96–1.99 Å
Zn ×2 at 0.3764 0.5000 0.6252; neighbours 6 O at 2.07–2.13 Å
Zn ×2 at 0.1254 0.0000 0.3756; neighbours 6 O at 2.07–2.12 Å
Zn ×2 at 0.0009 0.0000 0.5007; neighbours 6 O at 2.08–2.13 Å
Zn ×2 at 0.3724 0.0000 0.1253; neighbours 6 O at 2.07–2.11 Å
Zn ×2 at 0.2488 0.0000 0.2497; neighbours 6 O at 2.08–2.13 Å
O ×4 at 0.0495 0.7336 0.9364; neighbours 2 Zn at 1.96–2.08 Å, 2 V at 1.97 Å
O ×2 at 0.4338 0.0000 0.8195; neighbours 2 Zn at 1.96–2.07 Å, 2 V at 1.98 Å
O ×2 at 0.3222 0.0000 0.9350; neighbours 1 Zn at 1.97 Å, 3 V at 2.02 Å
O ×2 at 0.4320 0.5000 0.8140; neighbours 4 V at 1.92–2.08 Å
O ×4 at 0.2999 0.7321 0.6864; neighbours 2 Zn at 1.96–2.08 Å, 2 V at 1.97 Å
O ×4 at 0.1983 0.7382 0.8129; neighbours 3 V at 1.92–2.03 Å, 1 Zn at 2.10 Å
O ×2 at 0.1844 0.5000 0.5653; neighbours 3 V at 1.90–2.05 Å, 1 Zn at 2.13 Å
O ×2 at 0.3161 0.5000 0.9319; neighbours 3 V at 1.90–2.04 Å, 1 Zn at 2.11 Å
O ×2 at 0.0742 0.5000 0.6848; neighbours 1 Zn at 1.99 Å, 3 V at 2.01–2.03 Å
O ×4 at 0.0523 0.2434 0.4344; neighbours 2 V at 1.90–1.99 Å, 2 Zn at 2.07 Å
O ×2 at 0.1861 0.0000 0.5681; neighbours 3 V at 1.92–2.04 Å, 1 Zn at 2.13 Å
O ×4 at 0.4489 0.7440 0.5667; neighbours 2 V at 1.89–2.00 Å, 2 Zn at 2.07 Å
O ×2 at 0.4330 0.5000 0.3168; neighbours 3 V at 1.91–2.04 Å, 1 Zn at 2.12 Å
O ×2 at 0.0674 0.0000 0.6841; neighbours 3 V at 1.89–2.04 Å, 1 Zn at 2.11 Å
O ×2 at 0.3161 0.5000 0.4336; neighbours 3 V at 1.92–2.04 Å, 1 Zn at 2.13 Å
O ×2 at 0.4344 0.0000 0.3163; neighbours 3 V at 1.92–2.04 Å, 1 Zn at 2.13 Å
O ×4 at 0.3015 0.2460 0.1842; neighbours 2 V at 1.89–2.00 Å, 2 Zn at 2.08 Å
O ×4 at 0.1972 0.2438 0.3158; neighbours 2 V at 1.89–2.00 Å, 2 Zn at 2.08 Å
O ×2 at 0.1826 0.0000 0.0704; neighbours 2 Zn at 1.97–2.07 Å, 2 V at 1.98 Å
O ×2 at 0.3173 0.0000 0.4345; neighbours 3 V at 1.93–2.04 Å, 1 Zn at 2.12 Å
O ×2 at 0.0634 0.0000 0.1831; neighbours 3 V at 1.91–2.05 Å, 1 Zn at 2.13 Å
O ×2 at 0.1799 0.5000 0.0628; neighbours 4 V at 1.93–2.08 Å
O ×4 at 0.4462 0.2385 0.0622; neighbours 3 V at 1.92–2.03 Å, 1 Zn at 2.11 Å
O ×2 at 0.0651 0.5000 0.1823; neighbours 3 V at 1.94–2.03 Å, 1 Zn at 2.11 Å
Volume 74.4 Å³ per formula unit, formation energy -16.03 eV per formula unit

ZnV3O8
Space group Iba2 (No. 45), 96 atoms in the conventional cell
Cell: a = 9.850 Å, b = 14.259 Å, c = 8.423 Å
V ×8 at 0.9429 0.2980 0.9774; neighbours 4 O at 1.69–1.79 Å
V ×8 at 0.8411 0.1507 0.2902; neighbours 6 O at 1.63–2.18 Å
V ×8 at 0.3335 0.9780 0.9848; neighbours 5 O at 1.63–2.06 Å
Zn ×8 at 0.8270 0.1563 0.6703; neighbours 6 O at 2.02–2.21 Å
O ×8 at 0.7753 0.0826 0.4740; neighbours 2 V at 1.84–1.94 Å, 1 Zn at 2.02 Å
O ×8 at 0.9126 0.2346 0.4670; neighbours 2 V at 1.69–2.04 Å, 1 Zn at 2.21 Å
O ×8 at 0.9881 0.1082 0.2384; neighbours 1 V at 1.63 Å, 1 Zn at 2.03 Å
O ×8 at 0.2819 0.9199 0.8295; neighbours 1 V at 1.63 Å, 1 Zn at 2.03 Å
O ×8 at 0.2740 0.0761 0.6451; neighbours 2 V at 1.66–1.98 Å
O ×8 at 0.8494 0.7272 0.3145; neighbours 2 V at 1.69–2.18 Å, 1 Zn at 2.07 Å
O ×8 at 0.9817 0.5797 0.4889; neighbours 3 V at 1.79–2.06 Å
O ×8 at 0.8557 0.7386 0.6408; neighbours 2 V at 1.70–2.02 Å, 1 Zn at 2.16 Å
Volume 147.9 Å³ per formula unit, formation energy -27.72 eV per formula unit

ZnV2O4
Space group P-1 (No. 2), 28 atoms in the conventional cell
Cell: a = 5.008 Å, b = 5.945 Å, c = 10.436 Å, α = 76.41 °, β = 89.87 °, γ = 89.98 °
V ×2 at 0.0134 0.2458 0.5131; neighbours 6 O at 1.97–2.10 Å, 2 V at 2.85 Å
V ×2 at 0.0133 0.2541 0.9865; neighbours 6 O at 1.97–2.10 Å, 2 V at 2.85 Å
V ×1 at 0.5000 0.5000 0.5000; neighbours 6 O at 1.97–2.04 Å, 2 V at 2.85 Å
V ×1 at 0.5000 0.0000 0.0000; neighbours 6 O at 1.97–2.04 Å, 2 V at 2.85 Å
V ×1 at 0.5000 0.0000 0.5000; neighbours 6 O at 1.99–2.06 Å, 2 V at 2.86 Å
V ×1 at 0.5000 0.5000 0.0000; neighbours 6 O at 1.99–2.05 Å, 2 V at 2.86 Å
Zn ×2 at 0.3906 0.7513 0.2502; neighbours 4 O at 2.00 Å
Zn ×2 at 0.0803 0.7510 0.7501; neighbours 4 O at 2.02 Å
O ×2 at 0.3512 0.1976 0.6124; neighbours 3 V at 1.97–2.04 Å, 1 Zn at 2.01 Å
O ×2 at 0.3522 0.3019 0.8876; neighbours 3 V at 1.97–2.04 Å, 1 Zn at 2.01 Å
O ×2 at 0.6812 0.2897 0.4001; neighbours 3 V at 2.01 Å, 1 Zn at 2.03 Å
O ×2 at 0.6805 0.2099 0.0998; neighbours 3 V at 2.01 Å, 1 Zn at 2.03 Å
O ×2 at 0.1738 0.5472 0.3916; neighbours 3 V at 1.97–2.10 Å, 1 Zn at 2.00 Å
O ×2 at 0.1728 0.9528 0.1086; neighbours 3 V at 1.97–2.10 Å, 1 Zn at 2.00 Å
O ×2 at 0.8465 0.9441 0.6080; neighbours 3 V at 2.01–2.06 Å, 1 Zn at 2.02 Å
O ×2 at 0.8471 0.5561 0.8922; neighbours 3 V at 2.01–2.05 Å, 1 Zn at 2.02 Å
Volume 75.5 Å³ per formula unit, formation energy -15.71 eV per formula unit

ZnV2O4
Space group Ama2 (No. 40), 28 atoms in the conventional cell
Cell: a = 9.801 Å, b = 9.544 Å, c = 2.879 Å
V ×8 at 0.9283 0.8694 0.0044; neighbours 6 O at 1.96–2.07 Å, 1 V at 2.86 Å
Zn ×4 at 0.2500 0.8851 0.4801; neighbours 6 O at 2.03–2.33 Å
O ×8 at 0.6131 0.7280 0.5270; neighbours 3 V at 1.97–2.06 Å, 2 Zn at 2.16–2.33 Å
O ×4 at 0.7500 0.9629 0.9719; neighbours 2 V at 1.96 Å, 2 Zn at 2.03–2.06 Å
O ×4 at 0.0000 0.0000 0.4844; neighbours 4 V at 1.99–2.07 Å
Volume 67.3 Å³ per formula unit, formation energy -15.95 eV per formula unit

ZnV4O6
Space group Cmcm (No. 63), 44 atoms in the conventional cell
Cell: a = 2.890 Å, b = 9.745 Å, c = 15.228 Å
V ×8 at 0.5000 0.3622 0.0454; neighbours 6 O at 2.02–2.11 Å
V ×8 at 0.0000 0.3996 0.6370; neighbours 6 O at 1.99–2.30 Å
Zn ×4 at 0.5000 0.1505 0.7500; neighbours 6 O at 2.03–2.25 Å
O ×4 at 0.0000 0.5000 0.5000; neighbours 6 V at 2.09–2.30 Å
O ×8 at 0.0000 0.0386 0.8378; neighbours 3 V at 2.02 Å, 2 Zn at 2.25 Å
O ×8 at 0.5000 0.2777 0.9178; neighbours 5 V at 2.05–2.11 Å
O ×4 at 0.0000 0.2975 0.7500; neighbours 2 V at 1.99 Å, 2 Zn at 2.03 Å
Volume 107.2 Å³ per formula unit, formation energy -24.28 eV per formula unit

ZnV5O7
Space group Cmcm (No. 63), 52 atoms in the conventional cell
Cell: a = 2.908 Å, b = 9.786 Å, c = 17.810 Å
V ×8 at 0.5000 0.2784 0.5749; neighbours 6 O at 2.03–2.19 Å
V ×8 at 0.5000 0.4602 0.1540; neighbours 6 O at 1.98–2.26 Å
V ×4 at 0.0000 0.5000 0.5000; neighbours 6 O at 2.08 Å
Zn ×4 at 0.0000 0.2910 0.7500; neighbours 6 O at 2.04–2.26 Å
O ×8 at 0.0000 0.1370 0.9611; neighbours 6 V at 2.10–2.26 Å
O ×8 at 0.5000 0.1785 0.8253; neighbours 3 V at 2.02 Å, 2 Zn at 2.26 Å
O ×8 at 0.0000 0.4173 0.8922; neighbours 5 V at 2.06–2.08 Å
O ×4 at 0.5000 0.4370 0.7500; neighbours 2 V at 1.98 Å, 2 Zn at 2.04 Å
Volume 126.7 Å³ per formula unit, formation energy -28.37 eV per formula unit

ZnVO2
Space group C2/m (No. 12), 32 atoms in the conventional cell
Cell: a = 14.727 Å, b = 2.967 Å, c = 10.743 Å, β = 131.14 °
V ×4 at 0.1567 0.5000 0.8148; neighbours 6 O at 2.00–2.14 Å
V ×4 at 0.1407 0.0000 0.4818; neighbours 6 O at 1.99–2.12 Å
Zn ×4 at 0.3437 0.0000 0.7893; neighbours 3 O at 1.99–2.08 Å
Zn ×4 at 0.9788 0.0000 0.0880; neighbours 1 O at 1.84 Å, 1 Zn at 2.35 Å
O ×4 at 0.8234 0.0000 0.2939; neighbours 1 Zn at 1.99 Å, 3 V at 2.02–2.10 Å
O ×4 at 0.9764 0.5000 0.6494; neighbours 3 V at 1.99 Å
O ×4 at 0.1633 0.0000 0.9514; neighbours 1 Zn at 1.84 Å, 3 V at 2.04–2.14 Å
O ×4 at 0.2772 0.5000 0.6119; neighbours 3 V at 2.02–2.12 Å, 2 Zn at 2.08 Å
Volume 44.2 Å³ per formula unit, formation energy -7.30 eV per formula unit